# Crystal structure (calculated, machine-learned potential, ±3 kJ/mol per atom)

ZnNi2O4
Space group P1 (No. 1), 42 atoms in the conventional cell
Cell: a = 5.786 Å, b = 5.804 Å, c = 14.211 Å, α = 90.75 °, β = 90.22 °, γ = 119.56 °
Zn ×1 at 0.6507 0.8139 0.9616
Zn ×1 at 0.3395 0.1736 0.6682
Zn ×1 at 0.1692 0.8329 0.8321
Zn ×1 at 0.6618 0.8247 0.3317
Zn ×1 at 0.5007 0.5023 0.5001
Zn ×1 at 0.8322 0.1677 0.1674
Ni ×1 at 0.1653 0.3312 0.8352
Ni ×1 at 0.9953 0.4930 0.6229
Ni ×1 at 0.9961 0.4996 0.9990
Ni ×1 at 0.6706 0.3341 0.8361
Ni ×1 at 0.5011 0.0017 0.4996
Ni ×1 at 0.3248 0.1519 0.2907
Ni ×1 at 0.0009 0.0022 0.5000
Ni ×1 at 0.8342 0.6666 0.1651
Ni ×1 at 0.6791 0.8457 0.7101
Ni ×1 at 0.3291 0.6652 0.1648
Ni ×1 at 0.0043 0.5089 0.3765
Ni ×1 at 0.3403 0.1799 0.0409
O ×1 at 0.2838 0.6263 0.9170
O ×1 at 0.9823 0.4671 0.7611
O ×1 at 0.8404 0.6332 0.9165
O ×1 at 0.8334 0.1940 0.9185
O ×1 at 0.6421 0.3067 0.5767
O ×1 at 0.5196 0.4992 0.7632
O ×1 at 0.3180 0.1392 0.4242
O ×1 at 0.5107 0.0279 0.7599
O ×1 at 0.1661 0.3091 0.5770
O ×1 at 0.3515 0.1943 0.9059
O ×1 at 0.1771 0.8504 0.5706
O ×1 at 0.0285 0.0287 0.7585
O ×1 at 0.9782 0.9730 0.2425
O ×1 at 0.8250 0.1522 0.4290
O ×1 at 0.8369 0.6955 0.4237
O ×1 at 0.4920 0.9729 0.2418
O ×1 at 0.6511 0.8074 0.0981
O ×1 at 0.6839 0.8672 0.5753
O ×1 at 0.4948 0.4886 0.2417
O ×1 at 0.3585 0.6957 0.4227
O ×1 at 0.1502 0.8067 0.0755
O ×1 at 0.1589 0.3679 0.0803
O ×1 at 0.0147 0.5296 0.2373
O ×1 at 0.7068 0.3722 0.0808
Volume 69.2 Å³ per formula unit, formation energy -796 kJ/mol